Relaxed crystal structures (computed, ±1.2 kcal/mol per atom)

### MgH6N2Br2
Space group Pnma (No. 62), 44 atoms in the conventional cell
Cell: a = 5.921 Å, b = 7.874 Å, c = 11.838 Å
Mg ×4 at 0.5016 0.7500 0.4998; neighbours 2 N at 2.13 Å, 4 Br at 2.70–2.73 Å
H ×4 at 0.2939 0.7500 0.7039; neighbours 1 N at 1.02 Å
H ×8 at 0.1345 0.8524 0.6152; neighbours 1 N at 1.02 Å
H ×4 at 0.9133 0.7500 0.3994; neighbours 1 N at 1.02 Å
H ×8 at 0.7390 0.8523 0.3182; neighbours 1 N at 1.02 Å
Br ×8 at 0.2211 0.9980 0.8870; neighbours 2 Mg at 2.70–2.73 Å
N ×4 at 0.2385 0.7500 0.6226; neighbours 3 H at 1.02 Å, 1 Mg at 2.13 Å
N ×4 at 0.7516 0.7500 0.3705; neighbours 3 H at 1.02 Å, 1 Mg at 2.13 Å
Volume 138.0 Å³ per formula unit, formation energy -207 kcal/mol

### MgH18Br2O9
Space group C2/c (No. 15), 120 atoms in the conventional cell
Cell: a = 11.721 Å, b = 6.389 Å, c = 16.097 Å, β = 91.32 °
Mg ×4 at 0.0000 0.5000 0.5000; neighbours 6 O at 2.03–2.10 Å
H ×8 at 0.7729 0.5042 0.5418; neighbours 1 O at 0.98 Å
H ×8 at 0.7826 0.4763 0.4456; neighbours 1 O at 0.97 Å
H ×8 at 0.6898 0.5067 0.6719; neighbours 1 O at 0.97 Å
H ×8 at 0.5133 0.9712 0.6659; neighbours 1 O at 0.98 Å
H ×8 at 0.5611 0.3694 0.5715; neighbours 1 O at 0.98 Å
H ×8 at 0.9483 0.2715 0.6363; neighbours 1 O at 0.98 Å
H ×8 at 0.9367 0.7429 0.7366; neighbours 1 O at 0.97 Å
H ×8 at 0.9313 0.8457 0.5819; neighbours 1 O at 0.97 Å
H ×8 at 0.6306 0.6705 0.6163; neighbours 1 O at 0.97 Å
Br ×8 at 0.6829 0.4766 0.3214
O ×8 at 0.9948 0.7905 0.5511; neighbours 2 H at 0.97 Å, 1 Mg at 2.03 Å
O ×8 at 0.8271 0.4852 0.4971; neighbours 2 H at 0.97 Å, 1 Mg at 2.03 Å
O ×8 at 0.5073 0.8704 0.6202; neighbours 2 H at 0.98 Å, 1 Mg at 2.10 Å
O ×8 at 0.6682 0.5348 0.6144; neighbours 2 H at 0.97 Å
O ×4 at 0.0000 0.6495 0.7500; neighbours 2 H at 0.97 Å
Volume 301.3 Å³ per formula unit, formation energy -850 kcal/mol